## Crystal structures (calculated, from a machine-learned potential, ±0.03 eV/atom)

Li4Mn3O7
Space group P-1 (No. 2), 28 atoms in the conventional cell
Cell: a = 4.973 Å, b = 6.869 Å, c = 7.543 Å, α = 83.29 °, β = 75.98 °, γ = 78.79 °
Li ×2 at 0.7054 0.0574 0.5677; neighbours 5 O at 2.06 Å
Li ×2 at 0.8320 0.7576 0.2849; neighbours 5 O at 1.93–2.14 Å
Li ×2 at 0.5737 0.3592 0.8500; neighbours 6 O at 2.05–2.17 Å
Li ×1 at 0.0000 0.5000 0.0000; neighbours 6 O at 1.99–2.20 Å
Li ×1 at 0.5000 0.5000 0.5000; neighbours 6 O at 2.00–2.20 Å
Mn ×2 at 0.9291 0.6305 0.6403; neighbours 6 O at 1.85–2.00 Å, 2 Mn at 2.80 Å
Mn ×2 at 0.2165 0.0733 0.0729; neighbours 6 O at 1.91–2.24 Å, 1 Mn at 2.80 Å
Mn ×2 at 0.3541 0.7715 0.7801; neighbours 6 O at 1.89–2.34 Å, 1 Mn at 2.82 Å
O ×2 at 0.6102 0.7807 0.5496; neighbours 2 Mn at 1.89–1.94 Å, 4 Li at 2.04–2.20 Å
O ×2 at 0.7740 0.4938 0.2563; neighbours 2 Mn at 1.85–2.11 Å, 4 Li at 1.93–2.11 Å
O ×2 at 0.4691 0.0702 0.8348; neighbours 3 Mn at 1.92–2.34 Å, 3 Li at 2.04–2.17 Å
O ×2 at 0.3286 0.3588 0.1255; neighbours 3 Mn at 1.91–2.24 Å, 3 Li at 2.10–2.14 Å
O ×2 at 0.1523 0.6173 0.3994; neighbours 2 Mn at 1.89 Å, 3 Li at 2.02–2.05 Å
O ×2 at 0.0249 0.8895 0.6811; neighbours 3 Mn at 1.96–2.00 Å, 2 Li at 2.07 Å
O ×2 at 0.8994 0.2059 0.9801; neighbours 3 Mn at 1.91–2.21 Å, 3 Li at 2.14–2.20 Å
Volume 122.3 Å³ per formula unit, formation energy −2.183 eV/atom

Li7Mn5O12
Space group Pm (No. 6), 24 atoms in the conventional cell
Cell: a = 5.204 Å, b = 2.818 Å, c = 14.358 Å, β = 93.43 °
Li ×1 at 0.1885 0.0000 0.8143; neighbours 6 O at 1.87–2.36 Å
Li ×1 at 0.4715 0.0000 0.5126; neighbours 6 O at 1.95–2.31 Å
Li ×1 at 0.8345 0.0000 0.1727; neighbours 6 O at 2.03–2.21 Å
Li ×1 at 0.7322 0.5000 0.7996; neighbours 5 O at 1.89–2.35 Å
Li ×1 at 0.9483 0.5000 0.5201; neighbours 5 O at 2.03–2.21 Å
Li ×1 at 0.3129 0.5000 0.1768; neighbours 5 O at 1.99–2.13 Å
Li ×1 at 0.8466 0.0000 0.6651; neighbours 6 O at 2.04–2.19 Å
Mn ×1 at 0.0104 0.5000 0.9993; neighbours 6 O at 1.90–1.97 Å, 2 Mn at 2.82 Å
Mn ×1 at 0.3358 0.5000 0.6667; neighbours 6 O at 1.89–1.95 Å, 2 Mn at 2.82 Å
Mn ×1 at 0.6504 0.5000 0.3356; neighbours 6 O at 1.91–2.25 Å, 2 Mn at 2.82 Å
Mn ×1 at 0.5119 0.0000 0.9977; neighbours 6 O at 1.91–2.25 Å, 2 Mn at 2.82 Å
Mn ×1 at 0.1489 0.0000 0.3375; neighbours 6 O at 1.89–2.31 Å, 2 Mn at 2.82 Å
O ×1 at 0.8675 0.0000 0.9240; neighbours 3 Mn at 1.90–2.19 Å, 3 Li at 2.35 Å
O ×1 at 0.1766 0.0000 0.5921; neighbours 2 Mn at 1.93 Å, 4 Li at 1.97–2.08 Å
O ×1 at 0.5138 0.0000 0.2530; neighbours 3 Mn at 1.95–2.31 Å, 3 Li at 2.03–2.08 Å
O ×1 at 0.3244 0.5000 0.9343; neighbours 3 Mn at 1.91–1.93 Å, 2 Li at 2.30 Å
O ×1 at 0.6233 0.5000 0.5919; neighbours 1 Mn at 1.89 Å, 5 Li at 1.95–2.07 Å
O ×1 at 0.0106 0.5000 0.2557; neighbours 3 Mn at 1.94–2.25 Å, 3 Li at 1.99–2.03 Å
O ×1 at 0.4974 0.0000 0.7435; neighbours 2 Mn at 1.95 Å, 4 Li at 1.95–2.19 Å
O ×1 at 0.7983 0.0000 0.4109; neighbours 3 Mn at 1.91–2.16 Å, 3 Li at 2.21–2.31 Å
O ×1 at 0.1525 0.0000 0.0778; neighbours 3 Mn at 1.92–2.25 Å, 3 Li at 2.13–2.21 Å
O ×1 at 0.0490 0.5000 0.7418; neighbours 5 Li at 1.87–2.04 Å, 1 Mn at 1.89 Å
O ×1 at 0.3021 0.5000 0.4092; neighbours 3 Mn at 1.89–2.15 Å, 2 Li at 2.19 Å
O ×1 at 0.6926 0.5000 0.0676; neighbours 3 Mn at 1.94–1.97 Å, 2 Li at 2.16 Å
Volume 210.2 Å³ per formula unit, formation energy −2.118 eV/atom

Li2Mn7O12
Space group P2_1 (No. 4), 42 atoms in the conventional cell
Cell: a = 5.126 Å, b = 8.814 Å, c = 9.747 Å, β = 101.60 °
Li ×2 at 0.9977 0.9147 0.2737; neighbours 6 O at 1.98–2.38 Å
Li ×2 at 0.7570 0.5755 0.4931; neighbours 6 O at 2.01–2.28 Å
Mn ×2 at 0.2601 0.9162 0.0179; neighbours 6 O at 1.90–2.21 Å
Mn ×2 at 0.7386 0.9226 0.5058; neighbours 6 O at 1.87–1.96 Å
Mn ×2 at 0.2593 0.7435 0.5132; neighbours 6 O at 1.89–2.32 Å
Mn ×2 at 0.4978 0.7414 0.2643; neighbours 6 O at 1.88–2.42 Å
Mn ×2 at 0.7423 0.7474 0.9948; neighbours 6 O at 1.91–2.30 Å
Mn ×2 at 0.2447 0.5837 0.9881; neighbours 6 O at 1.89–2.26 Å
Mn ×2 at 0.9939 0.7587 0.7443; neighbours 6 O at 1.86–2.32 Å
O ×2 at 0.3787 0.9009 0.4029; neighbours 3 Mn at 1.92–2.12 Å, 2 Li at 2.04–2.10 Å
O ×2 at 0.6195 0.8826 0.1236; neighbours 4 Mn at 1.93–2.26 Å, 1 Li at 2.20 Å
O ×2 at 0.6598 0.7722 0.6264; neighbours 3 Mn at 1.86–2.14 Å, 1 Li at 2.28 Å
O ×2 at 0.8916 0.9170 0.9163; neighbours 4 Mn at 1.91–2.32 Å
O ×2 at 0.3336 0.7442 0.8780; neighbours 4 Mn at 1.89–2.17 Å
O ×2 at 0.0940 0.8960 0.6144; neighbours 3 Mn at 1.90–1.96 Å, 1 Li at 2.12 Å
O ×2 at 0.3738 0.5970 0.3951; neighbours 3 Mn at 1.90–1.99 Å, 1 Li at 2.01 Å
O ×2 at 0.8294 0.7696 0.3848; neighbours 3 Mn at 1.88–2.32 Å, 2 Li at 1.98–2.08 Å
O ×2 at 0.6107 0.5796 0.0848; neighbours 4 Mn at 1.91–2.42 Å
O ×2 at 0.1613 0.7616 0.1336; neighbours 4 Mn at 1.90–2.30 Å, 1 Li at 2.20 Å
O ×2 at 0.8922 0.6081 0.8756; neighbours 4 Mn at 1.93–2.21 Å, 1 Li at 2.38 Å
O ×2 at 0.1322 0.5785 0.6055; neighbours 3 Mn at 1.89–2.29 Å, 2 Li at 2.01–2.06 Å
Volume 215.7 Å³ per formula unit, formation energy −2.021 eV/atom

Li3Mn4O8
Space group P-1 (No. 2), 60 atoms in the conventional cell
Cell: a = 5.605 Å, b = 9.743 Å, c = 11.158 Å, α = 91.98 °, β = 90.12 °, γ = 91.11 °
Li ×2 at 0.2572 0.1521 0.0401; neighbours 4 O at 1.92–2.02 Å
Li ×2 at 0.0072 0.0286 0.8181; neighbours 5 O at 1.96–2.15 Å
Li ×2 at 0.4922 0.0314 0.8146; neighbours 5 O at 1.96–2.18 Å
Li ×2 at 0.2314 0.6235 0.5935; neighbours 3 O at 1.79–1.97 Å
Li ×2 at 0.7268 0.5678 0.2942; neighbours 4 O at 1.83–2.07 Å
Li ×2 at 0.2327 0.5559 0.3121; neighbours 5 O at 1.95–2.37 Å
Mn ×2 at 0.0036 0.3030 0.8757; neighbours 6 O at 1.88–2.43 Å, 1 Mn at 2.78 Å
Mn ×2 at 0.5068 0.3042 0.8727; neighbours 6 O at 1.85–2.09 Å, 1 Mn at 2.78 Å
Mn ×2 at 0.0090 0.1605 0.3384; neighbours 6 O at 1.85–2.08 Å, 1 Mn at 2.77 Å
Mn ×2 at 0.5041 0.1597 0.3414; neighbours 6 O at 1.87–2.35 Å, 1 Mn at 2.77 Å
Mn ×2 at 0.7468 0.8284 0.3736; neighbours 5 O at 1.85–2.04 Å, 2 Mn at 2.79–2.82 Å
Mn ×2 at 0.2443 0.8293 0.3641; neighbours 6 O at 1.85–2.47 Å, 2 Mn at 2.79–2.82 Å
Mn ×2 at 0.7326 0.6403 0.8370; neighbours 6 O at 1.86–2.33 Å, 1 Mn at 2.79 Å
Mn ×2 at 0.2364 0.6593 0.8434; neighbours 6 O at 1.85–2.27 Å, 1 Mn at 2.79 Å
O ×2 at 0.7407 0.5696 0.1305; neighbours 1 Li at 1.83 Å, 3 Mn at 1.87–2.27 Å
O ×2 at 0.2452 0.5682 0.1385; neighbours 3 Mn at 1.85–2.06 Å, 1 Li at 1.95 Å
O ×2 at 0.7464 0.7993 0.5536; neighbours 3 Mn at 1.85–2.04 Å
O ×2 at 0.2373 0.7988 0.5507; neighbours 1 Li at 1.79 Å, 3 Mn at 1.89–2.11 Å
O ×2 at 0.4994 0.0488 0.6367; neighbours 3 Mn at 1.85–2.05 Å, 1 Li at 2.00 Å
O ×2 at 0.0001 0.0348 0.6423; neighbours 3 Mn at 1.92–1.94 Å, 1 Li at 1.96 Å
O ×2 at 0.5054 0.2992 0.0454; neighbours 3 Mn at 1.93–1.96 Å, 1 Li at 1.98 Å
O ×2 at 0.0224 0.2998 0.0596; neighbours 3 Mn at 1.85–2.06 Å, 1 Li at 1.98 Å
O ×2 at 0.9895 0.6938 0.3416; neighbours 3 Mn at 1.93–2.43 Å, 2 Li at 1.95 Å
O ×2 at 0.4924 0.6974 0.3147; neighbours 2 Li at 1.85–1.98 Å, 3 Mn at 1.98–2.09 Å
O ×2 at 0.4738 0.6128 0.7213; neighbours 3 Mn at 1.95–2.35 Å, 3 Li at 1.97–2.37 Å
O ×2 at 0.9914 0.6357 0.7127; neighbours 2 Li at 1.90–2.24 Å, 3 Mn at 2.01–2.08 Å
O ×2 at 0.7500 0.1679 0.8569; neighbours 3 Mn at 1.92–2.47 Å, 2 Li at 1.99–2.04 Å
O ×2 at 0.2547 0.1644 0.8687; neighbours 3 Li at 1.92–1.97 Å, 2 Mn at 1.94–1.97 Å
O ×2 at 0.7555 0.1321 0.2251; neighbours 3 Mn at 1.91–2.20 Å, 2 Li at 2.12 Å
O ×2 at 0.2540 0.1321 0.2192; neighbours 3 Mn at 1.93–2.33 Å, 3 Li at 2.02–2.18 Å
Volume 152.2 Å³ per formula unit, formation energy −2.010 eV/atom

Li3Mn7O16
Space group R3m (No. 160), 78 atoms in the conventional cell
Cell: a = 5.688 Å, c = 28.012 Å
Li ×3 at 0.0000 0.0000 0.3107; neighbours 4 O at 1.91–1.96 Å
Li ×3 at 0.0000 0.0000 0.1888; neighbours 4 O at 1.89–1.95 Å
Li ×3 at 0.6667 0.3333 0.1459; neighbours 4 O at 1.91 Å
Mn ×9 at 0.4961 0.9923 0.2492; neighbours 6 O at 1.83–1.96 Å, 2 Mn at 2.78 Å
Mn ×3 at 0.0000 0.0000 0.0006; neighbours 6 O at 1.88–1.90 Å
Mn ×9 at 0.6621 0.8310 0.0839; neighbours 6 O at 1.83–1.94 Å, 2 Mn at 2.80 Å
O ×9 at 0.1749 0.8251 0.2166; neighbours 2 Mn at 1.83 Å, 1 Li at 1.89 Å
O ×3 at 0.6667 0.3333 0.2146; neighbours 1 Li at 1.92 Å, 3 Mn at 1.94 Å
O ×3 at 0.3333 0.6667 0.0474; neighbours 3 Mn at 1.92 Å, 1 Li at 1.96 Å
O ×9 at 0.3701 0.1850 0.2904; neighbours 3 Mn at 1.90–1.96 Å, 1 Li at 1.91 Å
O ×9 at 0.4919 0.9838 0.1163; neighbours 2 Mn at 1.83 Å, 1 Li at 1.91 Å
O ×9 at 0.8534 0.7067 0.0437; neighbours 3 Mn at 1.88–1.93 Å
O ×3 at 0.0000 0.0000 0.1192; neighbours 3 Mn at 1.94 Å, 1 Li at 1.95 Å
O ×3 at 0.3333 0.6667 0.2853; neighbours 3 Mn at 1.89 Å
Volume 261.7 Å³ per formula unit, formation energy −1.877 eV/atom

Li9Mn7O16
Space group P-1 (No. 2), 32 atoms in the conventional cell
Cell: a = 4.995 Å, b = 5.233 Å, c = 10.916 Å, α = 87.28 °, β = 80.40 °, γ = 83.97 °
Li ×2 at 0.3222 0.2313 0.6863; neighbours 5 O at 2.00–2.11 Å
Li ×2 at 0.4151 0.7553 0.5587; neighbours 5 O at 2.00–2.18 Å
Li ×2 at 0.1807 0.7497 0.8116; neighbours 6 O at 2.00–2.17 Å
Li ×2 at 0.0634 0.2540 0.9375; neighbours 6 O at 2.07–2.16 Å
Li ×1 at 0.0000 0.5000 0.5000; neighbours 6 O at 2.00–2.24 Å
Mn ×2 at 0.8748 0.9990 0.6236; neighbours 6 O at 1.89–1.95 Å, 2 Mn at 2.78–2.81 Å
Mn ×2 at 0.2493 0.4999 0.2541; neighbours 6 O at 1.91–2.22 Å
Mn ×2 at 0.3748 0.0003 0.1255; neighbours 6 O at 1.92–2.22 Å, 2 Mn at 2.81 Å
Mn ×1 at 0.5000 0.5000 0.0000; neighbours 6 O at 1.91–2.23 Å
O ×2 at 0.5465 0.8892 0.7190; neighbours 3 Mn at 1.92–2.21 Å, 3 Li at 2.06–2.14 Å
O ×2 at 0.6817 0.3382 0.6031; neighbours 2 Mn at 1.91–1.95 Å, 3 Li at 2.00–2.03 Å
O ×2 at 0.4200 0.3901 0.8453; neighbours 3 Mn at 1.93–2.22 Å, 3 Li at 2.07–2.17 Å
O ×2 at 0.2954 0.8925 0.9708; neighbours 3 Mn at 1.92–2.23 Å, 3 Li at 2.10–2.16 Å
O ×2 at 0.1731 0.3905 0.0963; neighbours 3 Mn at 1.91–2.21 Å, 3 Li at 2.07–2.15 Å
O ×2 at 0.0456 0.8894 0.2226; neighbours 3 Mn at 1.92–2.22 Å, 3 Li at 2.08–2.15 Å
O ×2 at 0.9480 0.3379 0.3440; neighbours 2 Mn at 1.91–1.93 Å, 3 Li at 2.00–2.04 Å
O ×2 at 0.7991 0.8960 0.4705; neighbours 2 Mn at 1.89 Å, 4 Li at 2.05–2.24 Å
Volume 279.7 Å³ per formula unit, formation energy −2.185 eV/atom